## Relaxed crystal structures (calculated, ±0.05 eV per atom)

Ni4Sn3
Space group Pm (No. 6), 56 atoms in the conventional cell
Cell: a = 6.998 Å, b = 5.126 Å, c = 24.142 Å, β = 90.11 °
Ni ×2 at 0.7462 0.7463 0.7909; neighbours 3 Ni at 2.53–2.66 Å, 6 Sn at 2.54–2.70 Å
Ni ×2 at 0.7384 0.7448 0.4590; neighbours 4 Ni at 2.51–2.62 Å, 6 Sn at 2.55–2.79 Å
Ni ×2 at 0.7388 0.7447 0.1248; neighbours 4 Ni at 2.51–2.63 Å, 6 Sn at 2.56–2.79 Å
Ni ×2 at 0.2477 0.2523 0.7085; neighbours 3 Ni at 2.54–2.62 Å, 6 Sn at 2.54–2.72 Å
Ni ×2 at 0.2308 0.2521 0.3756; neighbours 4 Ni at 2.54–2.62 Å, 6 Sn at 2.56–2.70 Å
Ni ×2 at 0.2319 0.2521 0.0410; neighbours 4 Ni at 2.54–2.62 Å, 6 Sn at 2.57–2.70 Å
Ni ×2 at 0.2628 0.2466 0.8733; neighbours 4 Ni at 2.53–2.69 Å, 6 Sn at 2.58–2.88 Å
Ni ×2 at 0.2614 0.2460 0.5438; neighbours 4 Ni at 2.52–2.64 Å, 6 Sn at 2.58–2.83 Å
Ni ×2 at 0.2624 0.2448 0.2086; neighbours 4 Ni at 2.51–2.67 Å, 6 Sn at 2.58–2.85 Å
Ni ×2 at 0.7563 0.7500 0.9580; neighbours 5 Ni at 2.56–2.63 Å, 6 Sn at 2.59–2.93 Å
Ni ×2 at 0.7619 0.7525 0.6249; neighbours 4 Ni at 2.54–2.69 Å, 6 Sn at 2.57–2.86 Å
Ni ×2 at 0.7557 0.7503 0.2921; neighbours 5 Ni at 2.56–2.66 Å, 6 Sn at 2.59–2.92 Å
Ni ×1 at 0.9034 0.5000 0.3769; neighbours 5 Sn at 2.48–2.57 Å, 6 Ni at 2.62 Å
Ni ×1 at 0.9044 0.5000 0.0421; neighbours 5 Sn at 2.48–2.57 Å, 6 Ni at 2.61 Å
Ni ×1 at 0.5921 0.0000 0.8758; neighbours 5 Sn at 2.48–2.56 Å, 6 Ni at 2.63–2.66 Å
Ni ×1 at 0.5884 0.0000 0.5406; neighbours 5 Sn at 2.47–2.56 Å, 6 Ni at 2.59–2.69 Å
Ni ×1 at 0.5894 0.0000 0.2085; neighbours 5 Sn at 2.47–2.56 Å, 6 Ni at 2.61–2.66 Å
Ni ×1 at 0.0843 0.0000 0.9570; neighbours 5 Sn at 2.46–2.57 Å, 6 Ni at 2.62–2.69 Å
Ni ×1 at 0.0899 0.0000 0.6257; neighbours 5 Sn at 2.48–2.56 Å, 6 Ni at 2.62 Å
Ni ×1 at 0.0833 0.0000 0.2913; neighbours 5 Sn at 2.47–2.57 Å, 6 Ni at 2.62–2.67 Å
Sn ×1 at 0.0916 0.5000 0.9510; neighbours 9 Ni at 2.56–2.70 Å
Sn ×1 at 0.0876 0.5000 0.6251; neighbours 8 Ni at 2.56–2.65 Å
Sn ×1 at 0.0910 0.5000 0.2861; neighbours 9 Ni at 2.56–2.69 Å
Sn ×1 at 0.5882 0.5000 0.8751; neighbours 8 Ni at 2.56–2.65 Å
Sn ×1 at 0.5868 0.5000 0.5443; neighbours 8 Ni at 2.56–2.64 Å
Sn ×1 at 0.5873 0.5000 0.2099; neighbours 8 Ni at 2.56–2.64 Å
Sn ×1 at 0.9068 0.0000 0.7135; neighbours 7 Ni at 2.48–2.72 Å, 4 Sn at 3.41 Å
Sn ×1 at 0.8961 0.0000 0.3806; neighbours 9 Ni at 2.52–2.68 Å
Sn ×1 at 0.8970 0.0000 0.0462; neighbours 9 Ni at 2.52–2.68 Å
Sn ×1 at 0.4091 0.0000 0.7864; neighbours 7 Ni at 2.51–2.70 Å, 4 Sn at 3.42 Å
Sn ×1 at 0.3976 0.0000 0.4534; neighbours 7 Ni at 2.49–2.72 Å, 4 Sn at 3.35–3.36 Å
Sn ×1 at 0.4004 0.0000 0.1194; neighbours 7 Ni at 2.52–2.71 Å, 4 Sn at 3.35 Å
Sn ×1 at 0.0867 0.5000 0.7911; neighbours 6 Ni at 2.62–2.70 Å, 6 Sn at 3.26–3.42 Å
Sn ×1 at 0.0933 0.5000 0.4655; neighbours 7 Ni at 2.52–2.79 Å, 4 Sn at 3.21–3.35 Å
Sn ×1 at 0.0943 0.5000 0.1305; neighbours 7 Ni at 2.51–2.79 Å, 4 Sn at 3.22–3.35 Å
Sn ×1 at 0.5865 0.5000 0.7073; neighbours 6 Ni at 2.63–2.69 Å, 6 Sn at 3.26–3.43 Å
Sn ×1 at 0.5497 0.5000 0.3749; neighbours 7 Ni at 2.48–2.78 Å, 4 Sn at 3.21–3.36 Å
Sn ×1 at 0.5506 0.5000 0.0409; neighbours 7 Ni at 2.48–2.78 Å, 4 Sn at 3.21–3.36 Å
Sn ×1 at 0.9434 0.0000 0.8633; neighbours 8 Ni at 2.46–2.93 Å, 2 Sn at 3.26 Å
Sn ×1 at 0.9408 0.0000 0.5323; neighbours 8 Ni at 2.47–2.86 Å, 2 Sn at 3.21 Å
Sn ×1 at 0.9405 0.0000 0.1975; neighbours 8 Ni at 2.47–2.92 Å, 2 Sn at 3.22 Å
Sn ×1 at 0.4359 0.0000 0.9680; neighbours 8 Ni at 2.47–2.88 Å, 2 Sn at 3.21 Å
Sn ×1 at 0.4437 0.0000 0.6348; neighbours 8 Ni at 2.49–2.83 Å, 2 Sn at 3.26 Å
Sn ×1 at 0.4354 0.0000 0.3019; neighbours 8 Ni at 2.48–2.85 Å, 2 Sn at 3.21 Å
Volume 108.3 Å³ per formula unit, formation energy -2.28 eV per formula unit

CaSn2O4
Space group P1 (No. 1), 42 atoms in the conventional cell
Cell: a = 6.316 Å, b = 6.753 Å, c = 16.235 Å, α = 86.40 °, β = 87.67 °, γ = 65.09 °
Ca ×1 at 0.1535 0.6232 0.0468; neighbours 4 O at 2.24–2.42 Å
Ca ×1 at 0.4931 0.0290 0.3844; neighbours 5 O at 2.27–2.61 Å
Ca ×1 at 0.4850 0.0214 0.9961; neighbours 6 O at 2.31–2.45 Å
Ca ×1 at 0.7926 0.3756 0.6991; neighbours 6 O at 2.26–2.85 Å
Ca ×1 at 0.1992 0.5545 0.2992; neighbours 5 O at 2.31–2.52 Å
Ca ×1 at 0.4770 0.0351 0.6149; neighbours 6 O at 2.34–2.89 Å
Sn ×1 at 0.1599 0.1041 0.1622; neighbours 6 O at 2.03–2.15 Å
Sn ×1 at 0.6046 0.6441 0.1605; neighbours 4 O at 2.09–2.81 Å
Sn ×1 at 0.5215 0.5088 0.5036; neighbours 6 O at 2.02–2.22 Å
Sn ×1 at 0.6711 0.0901 0.1750; neighbours 6 O at 2.03–2.14 Å
Sn ×1 at 0.8975 0.2133 0.3351; neighbours 4 O at 2.09–2.37 Å
Sn ×1 at 0.9984 0.0435 0.5259; neighbours 5 O at 2.15–2.90 Å
Sn ×1 at 0.7929 0.9407 0.8203; neighbours 4 O at 2.08–2.92 Å
Sn ×1 at 0.0112 0.5388 0.4920; neighbours 6 O at 2.02–2.13 Å
Sn ×1 at 0.2972 0.8707 0.8336; neighbours 4 O at 2.11–2.91 Å
Sn ×1 at 0.1711 0.6778 0.6620; neighbours 6 O at 2.05–2.14 Å
Sn ×1 at 0.3026 0.3903 0.8334; neighbours 6 O at 2.06–2.22 Å
Sn ×1 at 0.7837 0.4072 0.9626; neighbours 4 O at 2.13–2.50 Å
O ×1 at 0.3616 0.2565 0.1057; neighbours 2 Sn at 2.10–2.13 Å, 2 Ca at 2.34–2.42 Å
O ×1 at 0.4711 0.9331 0.2328; neighbours 3 Sn at 2.12–2.17 Å, 1 Ca at 2.61 Å
O ×1 at 0.3107 0.8513 0.0849; neighbours 2 Sn at 2.05–2.17 Å, 2 Ca at 2.28–2.31 Å
O ×1 at 0.7773 0.8181 0.1003; neighbours 2 Sn at 2.09–2.11 Å, 2 Ca at 2.34–2.45 Å
O ×1 at 0.5627 0.2732 0.2760; neighbours 2 Sn at 2.03–2.23 Å, 2 Ca at 2.32–2.49 Å
O ×1 at 0.6941 0.6662 0.4318; neighbours 2 Sn at 2.08–2.10 Å, 1 Ca at 2.33 Å
O ×1 at 0.0191 0.3568 0.2381; neighbours 3 Sn at 2.03–2.81 Å, 1 Ca at 2.36 Å
O ×1 at 0.8603 0.2054 0.0965; neighbours 3 Sn at 2.04–2.45 Å
O ×1 at 0.6323 0.1756 0.4904; neighbours 2 Sn at 2.08–2.19 Å, 2 Ca at 2.41–2.52 Å
O ×1 at 0.8478 0.3780 0.5606; neighbours 3 Sn at 2.05–2.15 Å, 1 Ca at 2.26 Å
O ×1 at 0.9963 0.9396 0.2376; neighbours 3 Sn at 2.12–2.37 Å, 1 Ca at 2.52 Å
O ×1 at 0.1499 0.3240 0.4020; neighbours 2 Sn at 2.02–2.35 Å, 2 Ca at 2.27–2.31 Å
O ×1 at 0.8933 0.7835 0.5772; neighbours 3 Sn at 2.09–2.23 Å, 1 Ca at 2.53 Å
O ×1 at 0.0423 0.0121 0.6642; neighbours 2 Sn at 2.05–2.26 Å, 2 Ca at 2.38–2.89 Å
O ×1 at 0.4465 0.7060 0.5992; neighbours 2 Sn at 2.02–2.05 Å, 2 Ca at 2.34–2.85 Å
O ×1 at 0.2363 0.6581 0.4318; neighbours 3 Sn at 2.03–2.90 Å, 1 Ca at 2.36 Å
O ×1 at 0.2359 0.6390 0.9119; neighbours 2 Sn at 2.06–2.11 Å, 1 Ca at 2.24 Å
O ×1 at 0.0378 0.5179 0.7471; neighbours 3 Sn at 2.07–2.92 Å, 1 Ca at 2.32 Å
O ×1 at 0.2776 0.4165 0.5825; neighbours 3 Sn at 2.11–2.22 Å, 1 Ca at 2.38 Å
O ×1 at 0.4188 0.5931 0.7588; neighbours 3 Sn at 2.11–2.14 Å, 1 Ca at 2.40 Å
O ×1 at 0.1393 0.2705 0.9226; neighbours 3 Sn at 2.06–2.91 Å, 1 Ca at 2.43 Å
O ×1 at 0.5144 0.1606 0.7490; neighbours 2 Sn at 2.09 Å, 2 Ca at 2.44–2.78 Å
O ×1 at 0.6349 0.2193 0.9012; neighbours 3 Sn at 2.17–2.22 Å, 1 Ca at 2.40 Å
O ×1 at 0.6269 0.7785 0.8907; neighbours 3 Sn at 2.08–2.50 Å, 1 Ca at 2.33 Å
Volume 104.4 Å³ per formula unit, formation energy -14.47 eV per formula unit

Sn3SbSe2I5
Space group P1 (No. 1), 11 atoms in the conventional cell
Cell: a = 4.307 Å, b = 7.222 Å, c = 12.528 Å, α = 82.09 °, β = 89.20 °, γ = 73.31 °
Sn ×1 at 0.3457 0.2581 0.4723; neighbours 3 Se at 2.70–2.85 Å, 3 I at 3.39–3.76 Å
Sn ×1 at 0.6268 0.7396 0.5339; neighbours 3 Se at 2.75–2.78 Å, 4 I at 3.57–3.73 Å
Sn ×1 at 0.3491 0.2848 0.8194; neighbours 1 Se at 2.80 Å, 6 I at 3.01–3.66 Å
Sb ×1 at 0.7603 0.7287 0.1806; neighbours 3 I at 2.79–2.97 Å, 1 Se at 2.87 Å
Se ×1 at 0.2322 0.5134 0.6165; neighbours 4 Sn at 2.70–2.80 Å
Se ×1 at 0.7476 0.4889 0.3819; neighbours 3 Sn at 2.75–2.85 Å, 1 Sb at 2.87 Å
I ×1 at 0.2953 0.4237 0.1408; neighbours 1 Sb at 2.79 Å
I ×1 at 0.6960 0.5766 0.8602; neighbours 2 Sn at 3.01–3.08 Å
I ×1 at 0.0310 0.9382 0.3164; neighbours 1 Sb at 2.88 Å, 3 Sn at 3.57–3.76 Å
I ×1 at 0.9496 0.0605 0.6714; neighbours 6 Sn at 3.32–3.73 Å
I ×1 at 0.9663 0.9875 0.0066; neighbours 1 Sb at 2.97 Å, 2 Sn at 3.56–3.66 Å
Volume 369.6 Å³ per formula unit, formation energy -4.56 eV per formula unit

Rb2ZnCl4
Space group Pna2_1 (No. 33), 84 atoms in the conventional cell
Cell: a = 27.393 Å, b = 12.567 Å, c = 7.195 Å
Rb ×4 at 0.2920 0.4064 0.7594; neighbours 8 Cl at 3.23–3.95 Å
Rb ×4 at 0.1639 0.3207 0.2590; neighbours 8 Cl at 3.25–3.46 Å
Rb ×4 at 0.3298 0.1828 0.2531; neighbours 9 Cl at 3.28–4.10 Å
Rb ×4 at 0.0033 0.8167 0.7143; neighbours 8 Cl at 3.22–3.35 Å
Rb ×4 at 0.1236 0.0968 0.7326; neighbours 9 Cl at 3.23–4.17 Å
Rb ×4 at 0.9589 0.4069 0.7146; neighbours 8 Cl at 3.25–3.84 Å
Zn ×4 at 0.4061 0.9203 0.2299; neighbours 4 Cl at 2.24–2.27 Å
Zn ×4 at 0.2589 0.0817 0.7455; neighbours 4 Cl at 2.24–2.28 Å
Zn ×4 at 0.4269 0.4233 0.7494; neighbours 4 Cl at 2.25–2.29 Å
Cl ×4 at 0.0925 0.8100 0.0185; neighbours 1 Zn at 2.25 Å, 4 Rb at 3.28–3.81 Å
Cl ×4 at 0.7765 0.0784 0.3046; neighbours 1 Zn at 2.27 Å, 5 Rb at 3.31–3.95 Å
Cl ×4 at 0.4341 0.8613 0.5065; neighbours 1 Zn at 2.26 Å, 5 Rb at 3.28–4.17 Å
Cl ×4 at 0.4923 0.5698 0.3010; neighbours 1 Zn at 2.25 Å, 3 Rb at 3.23–3.31 Å
Cl ×4 at 0.3904 0.5824 0.6924; neighbours 1 Zn at 2.27 Å, 5 Rb at 3.34–3.91 Å
Cl ×4 at 0.8247 0.5762 0.2024; neighbours 1 Zn at 2.24 Å, 3 Rb at 3.23–3.46 Å
Cl ×4 at 0.0631 0.3067 0.5143; neighbours 1 Zn at 2.27 Å, 4 Rb at 3.22–3.49 Å
Cl ×4 at 0.1098 0.8635 0.5148; neighbours 1 Zn at 2.29 Å, 4 Rb at 3.29–3.35 Å
Cl ×4 at 0.7642 0.8018 0.4674; neighbours 1 Zn at 2.26 Å, 4 Rb at 3.26–3.73 Å
Cl ×4 at 0.4417 0.0818 0.1853; neighbours 1 Zn at 2.27 Å, 5 Rb at 3.32–3.84 Å
Cl ×4 at 0.3404 0.0796 0.7140; neighbours 1 Zn at 2.24 Å, 4 Rb at 3.25–4.10 Å
Cl ×4 at 0.2751 0.6360 0.9728; neighbours 1 Zn at 2.28 Å, 4 Rb at 3.25–3.38 Å
Volume 206.4 Å³ per formula unit, formation energy -13.90 eV per formula unit